Relaxed crystal structures (computed, ±0.05 eV per atom)

### Pb3As
Space group P6_3/mmc (No. 194), 8 atoms in the conventional cell
Cell: a = 6.699 Å, c = 5.537 Å
As ×2 at 0.6667 0.3333 0.2500
Pb ×6 at 0.3418 0.1709 0.7500; neighbours 8 Pb at 3.26–3.43 Å
Volume 107.6 Å³ per formula unit, formation energy 0.58 eV per formula unit

---

### NiLaO2
Space group P4/mmm (No. 123), 4 atoms in the conventional cell
Cell: a = 3.951 Å, c = 3.334 Å
La ×1 at 0.5000 0.5000 0.5000; neighbours 8 O at 2.58 Å
Ni ×1 at 0.0000 0.0000 0.0000; neighbours 4 O at 1.98 Å
O ×2 at 0.0000 0.5000 0.0000; neighbours 2 Ni at 1.98 Å, 4 La at 2.58 Å
Volume 52.0 Å³ per formula unit, formation energy -9.94 eV per formula unit

---

### Na2SiO12
Space group P-1 (No. 2), 60 atoms in the conventional cell
Cell: a = 7.069 Å, b = 11.035 Å, c = 11.564 Å, α = 79.39 °, β = 83.46 °, γ = 81.78 °
Na ×2 at 0.3688 0.3303 0.5482; neighbours 7 O at 2.24–2.91 Å
Na ×2 at 0.1808 0.5400 0.3378; neighbours 7 O at 2.24–2.92 Å
Na ×2 at 0.1385 0.9630 0.1685; neighbours 7 O at 2.25–3.01 Å
Na ×2 at 0.3113 0.1715 0.9535; neighbours 7 O at 2.25–3.03 Å
Si ×2 at 0.7179 0.0911 0.0786; neighbours 4 O at 1.56–1.76 Å
Si ×2 at 0.7874 0.4042 0.4170; neighbours 4 O at 1.56–1.76 Å
O ×2 at 0.5452 0.1134 0.1976; neighbours 1 O at 1.33 Å, 1 Si at 1.76 Å
O ×2 at 0.8401 0.2188 0.0814; neighbours 1 O at 1.33 Å, 1 Si at 1.76 Å
O ×2 at 0.9685 0.2788 0.4048; neighbours 1 O at 1.33 Å, 1 Si at 1.76 Å
O ×2 at 0.6650 0.3832 0.2993; neighbours 1 O at 1.33 Å, 1 Si at 1.76 Å
O ×2 at 0.8385 0.9640 0.1212; neighbours 1 Si at 1.56 Å, 2 Na at 2.25–2.29 Å
O ×2 at 0.6303 0.1228 0.9570; neighbours 1 Si at 1.56 Å, 2 Na at 2.25–2.28 Å
O ×2 at 0.6734 0.3690 0.5397; neighbours 1 Si at 1.56 Å, 2 Na at 2.24–2.29 Å
O ×2 at 0.8640 0.5327 0.3775; neighbours 1 Si at 1.56 Å, 2 Na at 2.24–2.28 Å
O ×2 at 0.4781 0.3796 0.3279; neighbours 1 O at 1.33 Å, 2 Na at 2.55 Å
O ×2 at 0.1449 0.3099 0.3966; neighbours 1 O at 1.33 Å, 2 Na at 2.55 Å
O ×2 at 0.0210 0.1880 0.1073; neighbours 1 O at 1.33 Å, 2 Na at 2.50–2.57 Å
O ×2 at 0.3652 0.1295 0.1694; neighbours 1 O at 1.33 Å, 2 Na at 2.52–2.61 Å
O ×2 at 0.1768 0.0755 0.6107; neighbours 2 O at 1.26 Å
O ×2 at 0.4448 0.5971 0.0936; neighbours 2 O at 1.27 Å
O ×2 at 0.3299 0.9115 0.4176; neighbours 2 O at 1.26 Å
O ×2 at 0.0452 0.4350 0.8888; neighbours 2 O at 1.26 Å
O ×2 at 0.3763 0.8669 0.3234; neighbours 1 O at 1.27 Å, 2 Na at 2.58–2.91 Å
O ×2 at 0.0557 0.3336 0.8502; neighbours 1 O at 1.27 Å, 2 Na at 2.58–2.92 Å
O ×2 at 0.1290 0.1759 0.6510; neighbours 1 O at 1.27 Å, 2 Na at 2.61–3.01 Å
O ×2 at 0.4375 0.6423 0.1873; neighbours 1 O at 1.27 Å, 2 Na at 2.60–3.03 Å
O ×2 at 0.9347 0.0070 0.3587; neighbours 1 O at 1.26 Å, 1 Na at 2.57 Å
O ×2 at 0.4235 0.3732 0.9859; neighbours 1 O at 1.27 Å, 1 Na at 2.57 Å
O ×2 at 0.5615 0.1269 0.5001; neighbours 1 O at 1.26 Å, 1 Na at 2.57 Å
O ×2 at 0.0848 0.4801 0.1482; neighbours 1 O at 1.26 Å, 1 Na at 2.59 Å
Volume 218.5 Å³ per formula unit, formation energy -9.97 eV per formula unit


Crystal structures of LiPb2Bi2As2O10 (±3 kcal/mol)

A) P1, 285.2 Å³ per formula unit, energy above the lowest 5.5 kcal/mol; a = 6.629 Å, b = 6.757 Å, c = 7.248 Å, α = 67.4 °, β = 78.0 °, γ = 73.1 °
   Li: 4 O at 1.95–2.26 Å
   Bi: 5 O at 2.04–2.68 Å
   As: 4 O at 1.66–1.70 Å
   Pb: 4 to 5 O at 2.21–2.97 Å
   O: 0 to 1 As at 1.66–1.70 Å, 0 to 1 Li at 1.95–2.26 Å, 0 to 2 Pb at 2.21–2.97 Å, 0 to 2 Bi at 2.04–2.68 Å

B) P1, 269.2 Å³ per formula unit, energy above the lowest 9.3 kcal/mol; a = 5.964 Å, b = 7.173 Å, c = 7.287 Å, α = 110.8 °, β = 92.8 °, γ = 109.7 °
   Li: 4 O at 1.92–2.04 Å
   Bi: 4 to 5 O at 2.07–2.66 Å
   As: 4 O at 1.66–1.73 Å
   Pb: 5 to 7 O at 2.27–2.90 Å
   O: 0 to 1 As at 1.66–1.73 Å, 0 to 2 Bi at 2.07–2.66 Å, 0 to 2 Pb at 2.27–2.90 Å, 0 to 1 Li at 1.92–2.04 Å

C) P1, 275.6 Å³ per formula unit, energy above the lowest 3.0 kcal/mol; a = 6.198 Å, b = 7.099 Å, c = 7.288 Å, α = 105.1 °, β = 107.0 °, γ = 105.1 °
   Li: 3 O at 1.82–1.89 Å
   Bi: 3 to 5 O at 2.10–2.71 Å
   As: 4 O at 1.67–1.70 Å
   Pb: 6 O at 2.28–3.06 Å
   O: 0 to 1 As at 1.67–1.70 Å, 0 to 2 Bi at 2.10–2.71 Å, 1 to 2 Pb at 2.28–3.06 Å, 0 to 1 Li at 1.82–1.89 Å

D) P1, 259.3 Å³ per formula unit, energy above the lowest 0.0 kcal/mol; a = 5.729 Å, b = 7.108 Å, c = 7.708 Å, α = 115.6 °, β = 110.3 °, γ = 91.9 °
   Li: 3 O at 1.81–1.87 Å
   Bi: 5 to 7 O at 2.17–2.91 Å
   As: 4 O at 1.67–1.72 Å
   Pb: 6 O at 2.26–2.88 Å
   O: 0 to 1 As at 1.67–1.72 Å, 0 to 2 Bi at 2.17–2.91 Å, 0 to 2 Pb at 2.26–2.88 Å, 0 to 1 Li at 1.81–1.87 Å


Crystal structures of Pb5As3ClO9 (±12 kJ/mol)

1) P6_3, 338.1 Å³ per formula unit, relative energy 137.1 kJ/mol; a = 10.339 Å, c = 7.306 Å
   As (0.663, 0.966, 0.748): 3 O at 1.73–1.80 Å
   Pb (0.357, 0.039, 0.742): 4 O at 2.26–3.04 Å, 1 Cl at 3.13 Å
   Pb (0.667, 0.333, 0.089): 3 O at 2.49 Å, 1 Cl at 2.61 Å
   Pb (0.000, 0.000, 0.447): 6 O at 2.45–2.75 Å
   Cl (0.333, 0.667, 0.232): 4 Pb at 2.61–3.13 Å
   O (0.862, 0.063, 0.726): 1 As at 1.79 Å, 3 Pb at 2.31–2.75 Å
   O (0.867, 0.271, 0.035): 1 As at 1.80 Å, 2 Pb at 2.30–2.49 Å
   O (0.355, 0.181, 0.379): 1 As at 1.73 Å, 2 Pb at 2.26–3.04 Å
2) P6_3/m, 320.3 Å³ per formula unit, relative energy 0.0 kJ/mol; a = 10.281 Å, c = 6.997 Å
   As (0.402, 0.986, 0.750): 3 O at 1.75–1.82 Å
   Pb (0.667, 0.333, 0.490): 6 O at 2.37–2.82 Å
   Pb (0.040, 0.775, 0.750): 5 O at 2.42–2.60 Å, 2 Cl at 3.09 Å
   Cl (0.000, 0.000, 0.500): 6 Pb at 3.09 Å
   O (0.464, 0.849, 0.750): 1 As at 1.82 Å, 3 Pb at 2.37–2.42 Å
   O (0.277, 0.907, 0.559): 1 As at 1.75 Å, 3 Pb at 2.50–2.82 Å


Relaxed crystal structures (±0.05 eV/atom)

Pb5Bi17As5O43
Space group P1 (No. 1), 70 atoms in the conventional cell
Cell: a = 11.466 Å, b = 11.473 Å, c = 11.524 Å, α = 118.52 °, β = 91.56 °, γ = 118.67 °
Bi: neighbours 4 to 6 O at 2.06–2.92 Å
As: neighbours 4 O at 1.67–1.73 Å
Pb: neighbours 6 to 8 O at 2.28–3.08 Å
O: neighbours 0 to 1 As at 1.67–1.73 Å, 1 to 4 Bi at 2.06–2.92 Å, 0 to 3 Pb at 2.28–3.08 Å
Volume 1102.2 Å³ per formula unit, formation energy -1.324 eV/atom

Ce2Co17
Space group R-3m (No. 166), 57 atoms in the conventional cell
Cell: a = 8.319 Å, c = 12.142 Å
Ce ×6; neighbours 19 Co at 2.98–3.23 Å, 4 Ce at 3.78–4.81 Å
Co ×9; neighbours 10 Co at 2.37–2.55 Å, 2 Ce at 3.23 Å
Co ×18; neighbours 10 Co at 2.37–2.66 Å, 2 Ce at 2.99 Å
Co ×18; neighbours 9 Co at 2.39–2.58 Å, 3 Ce at 2.98–3.18 Å
Co ×6; neighbours 13 Co at 2.34–2.66 Å, 1 Ce at 3.01 Å
Volume 242.5 Å³ per formula unit, formation energy -0.088 eV/atom
Same arrangement of atoms: Sm2Co17, Dy2Co17, Pr2Fe17, Nd2Co17

Li12Mn3V5P12O48
Space group P1 (No. 1), 80 atoms in the conventional cell
Cell: a = 8.455 Å, b = 8.485 Å, c = 12.151 Å, α = 88.25 °, β = 89.62 °, γ = 90.00 °
Li: neighbours 4 O at 1.93–2.12 Å
Mn: neighbours 6 O at 1.86–2.43 Å
V: neighbours 6 O at 1.89–2.16 Å
P: neighbours 4 O at 1.49–1.56 Å
O: neighbours 1 P at 1.49–1.56 Å, 0 to 2 Li at 1.93–2.12 Å, 0 to 1 V at 1.89–2.16 Å, 0 to 1 Mn at 1.86–2.43 Å
Volume 871.2 Å³ per formula unit, formation energy -2.584 eV/atom


Relaxed crystal structures (±1.2 kcal/mol per atom)

### Zn2PbAs2O10
Space group C2/m (No. 12), 30 atoms in the conventional cell
Cell: a = 8.542 Å, b = 6.719 Å, c = 7.271 Å, β = 112.72 °
Zn ×4 at 0.7500 0.7500 0.5000; neighbours 4 O at 1.93–2.10 Å
As ×4 at 0.5775 0.0000 0.7855; neighbours 4 O at 1.65–1.73 Å
Pb ×2 at 0.0000 0.0000 0.0000; neighbours 8 O at 2.50–2.88 Å
O ×4 at 0.9300 0.0000 0.4348; neighbours 1 O at 1.21 Å
O ×4 at 0.2862 0.0000 0.9807; neighbours 1 As at 1.65 Å, 1 Pb at 2.50 Å
O ×8 at 0.4566 0.2088 0.7309; neighbours 1 As at 1.70 Å, 1 Zn at 1.93 Å, 1 Pb at 2.69 Å
O ×4 at 0.6976 0.0000 0.6400; neighbours 1 As at 1.73 Å, 2 Zn at 2.10 Å, 1 Pb at 2.88 Å
Volume 192.5 Å³ per formula unit, formation energy -444 kcal/mol

### LaCeB12
Space group Fm-3m (No. 225), 56 atoms in the conventional cell
Cell: a = 8.259 Å
La ×4 at 0.0000 0.5000 0.5000; neighbours 24 B at 3.03 Å, 6 Ce at 4.13 Å
Ce ×4 at 0.5000 0.5000 0.5000; neighbours 24 B at 3.03 Å, 6 La at 4.13 Å
B ×48 at 0.0998 0.2500 0.2500; neighbours 5 B at 1.65–1.75 Å, 2 Ce at 3.03 Å, 2 La at 3.03 Å
Volume 140.8 Å³ per formula unit, formation energy -181 kcal/mol

### Rb2NiO2
Space group I4/mmm (No. 139), 10 atoms in the conventional cell
Cell: a = 4.117 Å, c = 13.169 Å
Rb ×4 at 0.0000 0.0000 0.3448; neighbours 5 O at 2.84–2.93 Å
Ni ×2 at 0.5000 0.5000 0.5000; neighbours 2 O at 1.70 Å
O ×4 at 0.5000 0.5000 0.3711; neighbours 1 Ni at 1.70 Å, 5 Rb at 2.84–2.93 Å
Volume 111.6 Å³ per formula unit, formation energy -154 kcal/mol

### Nd23Ru7Cd4
Space group P6_3mc (No. 186), 68 atoms in the conventional cell
Cell: a = 9.816 Å, c = 22.066 Å
Nd ×6 at 0.4132 0.2066 0.2201; neighbours 3 Ru at 2.76–3.65 Å, 2 Cd at 3.58 Å, 10 Nd at 3.58–3.75 Å
Nd ×6 at 0.5868 0.7934 0.4473; neighbours 2 Ru at 2.71–2.76 Å, 2 Cd at 3.57 Å, 10 Nd at 3.64–3.73 Å
Nd ×6 at 0.4156 0.2078 0.4908; neighbours 1 Cd at 3.32 Å, 11 Nd at 3.50–4.05 Å, 2 Ru at 3.51 Å
Nd ×6 at 0.7468 0.8734 0.1363; neighbours 4 Ru at 2.87–3.55 Å, 1 Cd at 3.33 Å, 10 Nd at 3.48–3.75 Å
Nd ×6 at 0.9182 0.4591 0.3553; neighbours 2 Ru at 3.34–3.54 Å, 2 Cd at 3.36 Å, 10 Nd at 3.48–3.70 Å
Nd ×2 at 0.0000 0.0000 0.4972; neighbours 3 Ru at 2.86 Å, 3 Cd at 3.48 Å, 9 Nd at 3.54–3.75 Å
Nd ×6 at 0.9186 0.4593 0.0843; neighbours 3 Ru at 2.85–2.95 Å, 11 Nd at 3.69–3.78 Å
Nd ×6 at 0.5926 0.7963 0.2824; neighbours 3 Ru at 2.88–2.92 Å, 9 Nd at 3.48–3.82 Å, 3 Cd at 3.48–3.53 Å
Nd ×2 at 0.3333 0.6667 0.1467; neighbours 3 Ru at 2.92 Å, 12 Nd at 3.52–4.05 Å
Cd ×2 at 0.0000 0.0000 0.2516; neighbours 3 Cd at 3.03 Å, 9 Nd at 3.33–3.58 Å
Cd ×6 at 0.2115 0.1057 0.3624; neighbours 3 Cd at 3.03–3.11 Å, 9 Nd at 3.32–3.58 Å
Ru ×6 at 0.0319 0.5159 0.2105; neighbours 9 Nd at 2.76–3.55 Å
Ru ×2 at 0.3333 0.6667 0.3689; neighbours 9 Nd at 2.76–3.54 Å
Ru ×6 at 0.2930 0.1465 0.0612; neighbours 9 Nd at 2.71–3.65 Å
Volume 920.6 Å³ per formula unit, formation energy -209 kcal/mol

### MgMn2Fe2O8
Space group P2 (No. 3), 13 atoms in the conventional cell
Cell: a = 4.793 Å, b = 5.908 Å, c = 4.862 Å, β = 102.84 °
Mg ×1 at 0.5000 0.5771 0.0000; neighbours 6 O at 1.96–2.13 Å
Mn ×1 at 0.0000 0.8557 0.0000; neighbours 6 O at 1.86–1.96 Å
Mn ×1 at 0.5000 0.1122 0.0000; neighbours 6 O at 1.84–1.95 Å
Fe ×1 at 0.0000 0.4405 0.5000; neighbours 4 O at 1.83–2.03 Å
Fe ×1 at 0.5000 0.8580 0.5000; neighbours 6 O at 1.94–2.06 Å
O ×2 at 0.2382 0.0687 0.2319; neighbours 2 Mn at 1.88 Å, 1 Fe at 2.02 Å
O ×2 at 0.7136 0.8601 0.2037; neighbours 2 Mn at 1.86–1.95 Å, 1 Fe at 1.94 Å, 1 Mg at 2.09 Å
O ×2 at 0.2103 0.6346 0.2683; neighbours 1 Mn at 1.96 Å, 2 Fe at 2.03–2.06 Å, 1 Mg at 2.13 Å
O ×2 at 0.7056 0.3304 0.2276; neighbours 1 Fe at 1.83 Å, 1 Mn at 1.84 Å, 1 Mg at 1.96 Å
Volume 134.2 Å³ per formula unit, formation energy -570 kcal/mol

### PrFe4P12
Space group Im-3 (No. 204), 34 atoms in the conventional cell
Cell: a = 7.779 Å
Pr ×2 at 0.0000 0.0000 0.0000; neighbours 12 P at 2.98 Å, 8 Fe at 3.37 Å
Fe ×8 at 0.7500 0.7500 0.2500; neighbours 6 P at 2.24 Å, 2 Pr at 3.37 Å
P ×24 at 0.1470 0.3501 0.5000; neighbours 2 Fe at 2.24 Å, 2 P at 2.29–2.33 Å, 1 Pr at 2.98 Å
Volume 235.3 Å³ per formula unit, formation energy -242 kcal/mol

### Fe5O2F8
Space group P1 (No. 1), 30 atoms in the conventional cell
Cell: a = 4.638 Å, b = 5.651 Å, c = 13.345 Å, α = 79.41 °, β = 89.77 °, γ = 89.63 °
Fe ×1 at 0.4960 0.5039 0.0009; neighbours 2 O at 1.99–2.05 Å, 4 F at 2.10–2.18 Å
Fe ×1 at 0.4782 0.2800 0.6001; neighbours 5 F at 1.99–2.21 Å, 1 O at 2.03 Å
Fe ×1 at 0.4799 0.8965 0.7886; neighbours 1 O at 1.79 Å, 5 F at 1.98–2.06 Å
Fe ×1 at 0.5249 0.7163 0.3989; neighbours 5 F at 2.00–2.16 Å, 1 O at 2.03 Å
Fe ×1 at 0.5203 0.1044 0.2129; neighbours 1 O at 1.80 Å, 5 F at 1.94–2.14 Å
Fe ×1 at 0.0163 0.7944 0.6036; neighbours 1 O at 1.93 Å, 5 F at 2.03–2.16 Å
Fe ×1 at 0.0236 0.6109 0.1852; neighbours 1 O at 1.96 Å, 5 F at 2.04–2.16 Å
Fe ×1 at 0.9719 0.3888 0.8165; neighbours 1 O at 1.83 Å, 5 F at 1.97–2.09 Å
Fe ×1 at 0.9896 0.2008 0.3962; neighbours 1 O at 1.91 Å, 5 F at 2.05–2.12 Å
Fe ×1 at 0.0022 0.9967 0.0020; neighbours 2 O at 1.86–2.00 Å, 4 F at 2.00–2.07 Å
O ×1 at 0.8065 0.3073 0.9427; neighbours 3 Fe at 1.83–2.05 Å
O ×1 at 0.7076 0.0316 0.3327; neighbours 3 Fe at 1.80–2.03 Å
O ×1 at 0.2994 0.9640 0.6680; neighbours 3 Fe at 1.79–2.03 Å
O ×1 at 0.1899 0.7052 0.0488; neighbours 3 Fe at 1.86–1.99 Å
F ×1 at 0.7888 0.6900 0.7467; neighbours 3 Fe at 1.97–2.16 Å
F ×1 at 0.7703 0.9292 0.1303; neighbours 3 Fe at 1.98–2.16 Å
F ×1 at 0.8131 0.5385 0.3281; neighbours 3 Fe at 2.00–2.12 Å
F ×1 at 0.8032 0.1179 0.5410; neighbours 3 Fe at 1.99–2.11 Å
F ×1 at 0.7034 0.8327 0.9240; neighbours 3 Fe at 2.06–2.18 Å
F ×1 at 0.7037 0.6088 0.5452; neighbours 3 Fe at 2.03–2.15 Å
F ×1 at 0.6942 0.4066 0.1435; neighbours 3 Fe at 1.96–2.10 Å
F ×1 at 0.7141 0.1960 0.7457; neighbours 3 Fe at 1.98–2.21 Å
F ×1 at 0.2981 0.8073 0.2556; neighbours 3 Fe at 1.97–2.16 Å
F ×1 at 0.2943 0.5890 0.8535; neighbours 3 Fe at 1.99–2.15 Å
F ×1 at 0.2860 0.1785 0.0725; neighbours 3 Fe at 2.01–2.15 Å
F ×1 at 0.2978 0.3880 0.4576; neighbours 3 Fe at 2.05–2.16 Å
F ×1 at 0.2180 0.0871 0.8640; neighbours 3 Fe at 2.00–2.07 Å
F ×1 at 0.2049 0.8785 0.4611; neighbours 3 Fe at 2.00–2.11 Å
F ×1 at 0.1886 0.4529 0.6765; neighbours 3 Fe at 2.03–2.15 Å
F ×1 at 0.2152 0.2980 0.2577; neighbours 3 Fe at 1.94–2.11 Å
Volume 171.9 Å³ per formula unit, formation energy -783 kcal/mol

### Sm2Th3O9
Space group I-4m2 (No. 119), 28 atoms in the conventional cell
Cell: a = 3.923 Å, c = 27.603 Å
Sm ×4 at 0.0000 0.5000 0.5544; neighbours 6 O at 2.22–2.47 Å
Th ×4 at 0.5000 0.0000 0.6486; neighbours 8 O at 2.33–2.50 Å
Th ×2 at 0.0000 0.5000 0.7500; neighbours 8 O at 2.36–2.46 Å
O ×4 at 0.0000 0.0000 0.3040; neighbours 4 Th at 2.36–2.46 Å
O ×4 at 0.5000 0.5000 0.3969; neighbours 2 Th at 2.33 Å, 2 Sm at 2.38 Å
O ×4 at 0.0000 0.0000 0.5924; neighbours 2 Sm at 2.22 Å, 2 Th at 2.50 Å
O ×4 at 0.5000 0.5000 0.7026; neighbours 4 Th at 2.36–2.46 Å
O ×2 at 0.5000 0.5000 0.5000; neighbours 4 Sm at 2.47 Å
Volume 212.4 Å³ per formula unit, formation energy -1299 kcal/mol